Relaxed crystal structures (computed, from a machine-learned potential, ±5 kJ/mol per atom)

BaCaAl3H2P2O14
Space group Cm (No. 8), 46 atoms in the conventional cell
Cell: a = 12.877 Å, b = 6.839 Å, c = 7.129 Å, β = 122.67 °
Ba ×2 at 0.0012 0.0000 0.0246; neighbours 12 O at 2.71–3.24 Å
Ca ×2 at 0.0084 0.5000 0.4782; neighbours 6 O at 2.21–2.83 Å
Al ×2 at 0.0158 0.0000 0.4783; neighbours 6 O at 1.75–1.97 Å
Al ×4 at 0.2253 0.2466 0.4959; neighbours 5 O at 1.77–1.94 Å
P ×2 at 0.2789 0.0000 0.8845; neighbours 4 O at 1.50–1.56 Å
P ×2 at 0.2197 0.5000 0.1195; neighbours 4 O at 1.51–1.55 Å
H ×2 at 0.2733 0.0000 0.2997; neighbours 1 O at 0.98 Å
H ×2 at 0.2279 0.5000 0.7310; neighbours 1 O at 0.98 Å
O ×2 at 0.3461 0.0000 0.1334; neighbours 1 P at 1.50 Å, 1 Ca at 2.21 Å
O ×2 at 0.1363 0.5000 0.8686; neighbours 1 P at 1.51 Å, 1 Ca at 2.35 Å
O ×2 at 0.1383 0.0000 0.7843; neighbours 1 P at 1.55 Å, 1 Al at 1.88 Å, 1 Ba at 3.05 Å
O ×2 at 0.3570 0.5000 0.1943; neighbours 1 P at 1.55 Å, 1 Al at 1.95 Å, 1 Ba at 2.71 Å
O ×4 at 0.3121 0.8184 0.7957; neighbours 1 P at 1.56 Å, 1 Al at 1.85 Å, 1 Ba at 3.01 Å
O ×4 at 0.1951 0.3191 0.2217; neighbours 1 P at 1.55 Å, 1 Al at 1.84 Å, 1 Ba at 3.03 Å
O ×2 at 0.2786 0.0000 0.4418; neighbours 1 H at 0.98 Å, 2 Al at 1.94 Å, 1 Ca at 2.83 Å, 1 Ba at 3.18 Å
O ×2 at 0.2224 0.5000 0.5889; neighbours 1 H at 0.98 Å, 2 Al at 1.86 Å, 1 Ca at 2.42 Å, 1 Ba at 3.24 Å
O ×4 at 0.4133 0.4014 0.5862; neighbours 1 O at 1.35 Å, 1 Al at 1.97 Å, 1 Ba at 2.77 Å
O ×4 at 0.0694 0.7979 0.4051; neighbours 2 Al at 1.75–1.77 Å, 1 Ca at 2.34 Å, 1 Ba at 2.73 Å
Volume 264.3 Å³ per formula unit, formation energy -5917 kJ/mol

Ba5Al2In2IrClO13
Space group P6_3/mmc (No. 194), 48 atoms in the conventional cell
Cell: a = 5.837 Å, c = 25.082 Å
Ba ×2 at 0.0000 0.0000 0.2500; neighbours 9 O at 2.96–3.37 Å, 3 Cl at 3.37 Å
Ba ×4 at 0.3333 0.6667 0.5402; neighbours 12 O at 2.84–3.30 Å
Ba ×4 at 0.6667 0.3333 0.8693; neighbours 9 O at 2.76–2.98 Å, 1 Cl at 2.99 Å
Al ×4 at 0.6667 0.3333 0.1816; neighbours 4 O at 1.71–1.75 Å
In ×4 at 0.0000 0.0000 0.3880; neighbours 6 O at 2.05–2.26 Å
Ir ×2 at 0.0000 0.0000 0.0000; neighbours 6 O at 1.97 Å
Cl ×2 at 0.3333 0.6667 0.2500; neighbours 5 Ba at 2.99–3.37 Å
O ×12 at 0.6539 0.8269 0.6548; neighbours 1 Al at 1.75 Å, 1 In at 2.05 Å, 4 Ba at 2.96–3.30 Å
O ×2 at 0.6667 0.3333 0.2500; neighbours 2 Al at 1.71 Å, 3 Ba at 3.37 Å
O ×12 at 0.6887 0.8444 0.0474; neighbours 1 Ir at 1.97 Å, 1 In at 2.26 Å, 4 Ba at 2.76–2.93 Å
Volume 370.0 Å³ per formula unit, formation energy -6187 kJ/mol

BaCoCuAlO5
Space group P1 (No. 1), 9 atoms in the conventional cell
Cell: a = 3.870 Å, b = 3.978 Å, c = 7.090 Å, α = 80.11 °, β = 89.64 °, γ = 89.77 °
Ba ×1 at 0.9974 0.9845 0.9834; neighbours 12 O at 2.76–3.32 Å
Al ×1 at 0.1206 0.0084 0.4629; neighbours 4 O at 1.76–1.85 Å
Co ×1 at 0.5028 0.5702 0.6936; neighbours 5 O at 1.77–2.14 Å
Cu ×1 at 0.5050 0.4203 0.2646; neighbours 5 O at 1.92–2.22 Å
O ×1 at 0.4428 0.1141 0.6308; neighbours 1 Al at 1.83 Å, 2 Co at 1.96–2.14 Å, 2 Ba at 3.00–3.28 Å
O ×1 at 0.9882 0.6485 0.6277; neighbours 1 Al at 1.76 Å, 2 Co at 1.95–2.06 Å, 2 Ba at 3.05–3.32 Å
O ×1 at 0.4496 0.8944 0.2944; neighbours 1 Al at 1.85 Å, 2 Cu at 1.94–2.08 Å, 2 Ba at 2.80–3.03 Å
O ×1 at 0.9954 0.3565 0.2841; neighbours 1 Al at 1.78 Å, 2 Cu at 1.92–1.99 Å, 2 Ba at 2.80–2.99 Å
O ×1 at 0.4983 0.5030 0.9465; neighbours 1 Co at 1.77 Å, 1 Cu at 2.22 Å, 4 Ba at 2.76–2.81 Å
Volume 107.5 Å³ per formula unit, formation energy -1728 kJ/mol

Ba2CoMnAl2F14
Space group C2/c (No. 15), 80 atoms in the conventional cell
Cell: a = 13.528 Å, b = 5.157 Å, c = 14.296 Å, β = 91.43 °
Ba ×8 at 0.8091 0.4592 0.8802; neighbours 12 F at 2.67–3.08 Å
Mn ×4 at 0.5000 0.4445 0.7500; neighbours 8 F at 2.06–2.52 Å
Al ×8 at 0.8827 0.5012 0.6243; neighbours 6 F at 1.77–1.85 Å
Co ×4 at 0.5000 0.5000 0.5000; neighbours 6 F at 1.99–2.10 Å
F ×8 at 0.8795 0.2238 0.6989; neighbours 1 Al at 1.79 Å, 1 Mn at 2.28 Å, 2 Ba at 3.04–3.08 Å
F ×8 at 0.6220 0.2905 0.9517; neighbours 1 Al at 1.85 Å, 1 Co at 2.10 Å, 2 Ba at 2.86–2.89 Å
F ×8 at 0.9202 0.3217 0.5236; neighbours 1 Al at 1.80 Å, 1 Co at 2.01 Å, 1 Ba at 2.75 Å
F ×8 at 0.6605 0.2071 0.7817; neighbours 1 Al at 1.82 Å, 1 Mn at 2.52 Å, 2 Ba at 2.69–2.75 Å
F ×8 at 0.5047 0.0875 0.6583; neighbours 1 Al at 1.77 Å, 1 Mn at 2.26 Å, 1 Ba at 2.67 Å
F ×8 at 0.5613 0.4391 0.1261; neighbours 1 Co at 1.99 Å, 1 Mn at 2.06 Å, 1 Ba at 2.70 Å
F ×8 at 0.7576 0.4487 0.5858; neighbours 1 Al at 1.79 Å, 3 Ba at 2.73–3.07 Å
Volume 249.3 Å³ per formula unit, formation energy -7087 kJ/mol

Ba2Co3AlO8
Space group P2 (No. 3), 14 atoms in the conventional cell
Cell: a = 3.869 Å, b = 4.043 Å, c = 10.999 Å, β = 97.59 °
Ba ×2 at 0.5642 0.5041 0.1772; neighbours 12 O at 2.73–3.37 Å
Al ×1 at 0.5000 0.6143 0.5000; neighbours 4 O at 1.74–1.83 Å
Co ×2 at 0.1113 0.0087 0.3563; neighbours 5 O at 1.77–2.15 Å
Co ×1 at 0.0000 0.0028 0.0000; neighbours 6 O at 1.93–2.12 Å
O ×2 at 0.6570 0.9421 0.4058; neighbours 1 Al at 1.83 Å, 2 Co at 1.93–2.13 Å, 2 Ba at 3.06–3.37 Å
O ×2 at 0.1735 0.4841 0.3855; neighbours 1 Al at 1.74 Å, 2 Co at 1.96–2.15 Å, 2 Ba at 2.91–3.06 Å
O ×1 at 0.0000 0.5021 0.0000; neighbours 2 Co at 2.02 Å, 4 Ba at 2.73 Å
O ×2 at 0.0739 0.0006 0.1942; neighbours 2 Co at 1.77–2.12 Å, 4 Ba at 2.78–2.82 Å
O ×1 at 0.5000 0.0016 0.0000; neighbours 2 Co at 1.93 Å, 4 Ba at 2.79 Å
Volume 170.5 Å³ per formula unit, formation energy -2770 kJ/mol

Ba12Co5Sm4Al3O30
Space group P1 (No. 1), 54 atoms in the conventional cell
Cell: a = 6.940 Å, b = 11.513 Å, c = 11.536 Å, α = 119.10 °, β = 90.47 °, γ = 90.36 °
Ba ×1 at 0.9880 0.6648 0.3338; neighbours 12 O at 2.65–3.24 Å
Ba ×1 at 0.4770 0.3359 0.6670; neighbours 12 O at 2.61–3.27 Å
Ba ×1 at 0.5188 0.0040 0.9963; neighbours 6 O at 2.53–2.78 Å
Ba ×1 at 0.0047 0.9981 0.0056; neighbours 6 O at 2.56–2.82 Å
Ba ×1 at 0.6891 0.8246 0.6518; neighbours 10 O at 2.69–3.37 Å
Ba ×1 at 0.6674 0.3535 0.1806; neighbours 10 O at 2.71–3.53 Å
Ba ×1 at 0.6734 0.8198 0.1713; neighbours 10 O at 2.71–3.24 Å
Ba ×1 at 0.1672 0.1825 0.3543; neighbours 10 O at 2.71–3.60 Å
Ba ×1 at 0.1794 0.6536 0.8263; neighbours 10 O at 2.69–3.18 Å
Ba ×1 at 0.1700 0.1738 0.8205; neighbours 10 O at 2.70–3.29 Å
Ba ×1 at 0.3378 0.5218 0.0469; neighbours 8 O at 2.56–2.80 Å
Ba ×1 at 0.8382 0.0469 0.5204; neighbours 8 O at 2.53–2.80 Å
Sm ×1 at 0.3497 0.9542 0.4758; neighbours 8 O at 2.36–2.61 Å
Sm ×1 at 0.3430 0.5241 0.4791; neighbours 8 O at 2.33–2.60 Å
Sm ×1 at 0.8373 0.4785 0.9552; neighbours 8 O at 2.30–2.64 Å
Sm ×1 at 0.8467 0.4802 0.5216; neighbours 8 O at 2.27–2.70 Å
Al ×1 at 0.6593 0.1874 0.3635; neighbours 4 O at 1.75–1.80 Å
Al ×1 at 0.6821 0.6366 0.8129; neighbours 4 O at 1.74–1.79 Å
Al ×1 at 0.6750 0.1774 0.8157; neighbours 4 O at 1.74–1.81 Å
Co ×1 at 0.5206 0.6649 0.3372; neighbours 6 O at 1.88–2.04 Å
Co ×1 at 0.0116 0.3381 0.6661; neighbours 6 O at 1.86–2.10 Å
Co ×1 at 0.1874 0.8223 0.6456; neighbours 4 O at 1.78–1.92 Å
Co ×1 at 0.1625 0.3530 0.1763; neighbours 4 O at 1.79–1.96 Å
Co ×1 at 0.1790 0.8207 0.1753; neighbours 4 O at 1.79–1.95 Å
O ×1 at 0.5695 0.5960 0.9229; neighbours 1 Al at 1.74 Å, 1 Sm at 2.44 Å, 4 Ba at 2.56–3.11 Å
O ×1 at 0.5209 0.0732 0.6799; neighbours 1 Al at 1.78 Å, 1 Sm at 2.37 Å, 4 Ba at 2.80–3.12 Å
O ×1 at 0.5291 0.3323 0.3999; neighbours 1 Al at 1.77 Å, 2 Sm at 2.34–2.70 Å, 3 Ba at 2.83–3.08 Å
O ×1 at 0.5548 0.3151 0.9358; neighbours 1 Al at 1.74 Å, 4 Ba at 2.59–3.27 Å, 1 Sm at 2.64 Å
O ×1 at 0.5438 0.5999 0.6696; neighbours 1 Al at 1.77 Å, 2 Sm at 2.37–2.65 Å, 3 Ba at 2.87–3.06 Å
O ×1 at 0.5163 0.0780 0.3945; neighbours 1 Al at 1.77 Å, 1 Sm at 2.36 Å, 4 Ba at 2.77–3.12 Å
O ×1 at 0.0115 0.3903 0.0704; neighbours 1 Co at 1.81 Å, 1 Sm at 2.36 Å, 4 Ba at 2.80–3.15 Å
O ×1 at 0.0626 0.9378 0.3243; neighbours 1 Co at 1.79 Å, 4 Ba at 2.54–3.24 Å, 1 Sm at 2.58 Å
O ×1 at 0.0492 0.6620 0.5958; neighbours 1 Co at 1.90 Å, 2 Sm at 2.30–2.55 Å, 3 Ba at 2.85–3.06 Å
O ×1 at 0.0131 0.6727 0.0686; neighbours 1 Co at 1.91 Å, 1 Sm at 2.30 Å, 4 Ba at 2.79–3.11 Å
O ×1 at 0.0360 0.4055 0.3399; neighbours 1 Co at 1.90 Å, 2 Sm at 2.27–2.60 Å, 3 Ba at 2.81–3.04 Å
O ×1 at 0.0773 0.9288 0.5920; neighbours 1 Co at 1.79 Å, 1 Sm at 2.42 Å, 4 Ba at 2.53–3.16 Å
O ×1 at 0.6787 0.5872 0.1775; neighbours 1 Co at 1.96 Å, 1 Sm at 2.51 Å, 4 Ba at 2.65–2.71 Å
O ×1 at 0.6653 0.8238 0.4140; neighbours 1 Co at 1.88 Å, 4 Ba at 2.53–2.78 Å, 1 Sm at 2.57 Å
O ×1 at 0.6735 0.5832 0.4191; neighbours 1 Co at 1.94 Å, 2 Sm at 2.37–2.58 Å, 3 Ba at 2.74–2.77 Å
O ×1 at 0.1538 0.4141 0.8243; neighbours 1 Co at 1.86 Å, 4 Ba at 2.57–2.76 Å, 1 Sm at 2.58 Å
O ×1 at 0.1718 0.1816 0.5907; neighbours 1 Co at 1.94 Å, 4 Ba at 2.61–2.73 Å, 1 Sm at 2.61 Å
O ×1 at 0.1656 0.4180 0.5854; neighbours 1 Co at 1.92 Å, 2 Sm at 2.44–2.54 Å, 3 Ba at 2.70–2.78 Å
O ×1 at 0.3661 0.7448 0.5014; neighbours 2 Co at 1.92–1.98 Å, 2 Sm at 2.43–2.57 Å, 2 Ba at 2.69–3.10 Å
O ×1 at 0.3452 0.5011 0.2671; neighbours 2 Co at 1.96–2.04 Å, 1 Sm at 2.33 Å, 3 Ba at 2.67–2.99 Å
O ×1 at 0.3524 0.7585 0.2666; neighbours 2 Co at 1.95–2.01 Å, 1 Sm at 2.37 Å, 3 Ba at 2.67–2.99 Å
O ×1 at 0.8376 0.2625 0.4947; neighbours 1 Al at 1.80 Å, 1 Co at 2.10 Å, 1 Sm at 2.37 Å, 3 Ba at 2.64–3.07 Å
O ×1 at 0.8544 0.5055 0.7454; neighbours 1 Al at 1.79 Å, 1 Co at 2.02 Å, 2 Sm at 2.45–2.59 Å, 2 Ba at 2.69–3.11 Å
O ×1 at 0.8378 0.2623 0.7589; neighbours 1 Al at 1.81 Å, 1 Co at 2.07 Å, 1 Sm at 2.42 Å, 3 Ba at 2.66–2.99 Å
O ×1 at 0.7632 0.1078 0.2063; neighbours 1 Al at 1.75 Å, 5 Ba at 2.65–3.20 Å
O ×1 at 0.7749 0.7979 0.8879; neighbours 1 Al at 1.74 Å, 5 Ba at 2.56–3.24 Å
O ×1 at 0.7953 0.0817 0.8733; neighbours 1 Al at 1.75 Å, 5 Ba at 2.60–3.53 Å
O ×1 at 0.2670 0.8955 0.8142; neighbours 1 Co at 1.78 Å, 5 Ba at 2.53–3.37 Å
O ×1 at 0.2724 0.1934 0.1087; neighbours 1 Co at 1.79 Å, 5 Ba at 2.59–3.29 Å
O ×1 at 0.3001 0.8730 0.0718; neighbours 1 Co at 1.79 Å, 5 Ba at 2.57–3.60 Å
Volume 805.3 Å³ per formula unit, formation energy -14894 kJ/mol

TlBa2Co2AlO7
Space group P2 (No. 3), 13 atoms in the conventional cell
Cell: a = 3.937 Å, b = 4.228 Å, c = 11.376 Å, β = 98.59 °
Ba ×2 at 0.1113 0.4866 0.2207; neighbours 9 O at 2.58–3.22 Å
Al ×1 at 0.0000 0.6174 0.5000; neighbours 4 O at 1.74–1.81 Å
Tl ×1 at 0.5000 0.9259 0.0000; neighbours 4 O at 2.09–2.28 Å
Co ×2 at 0.6410 0.0099 0.3785; neighbours 6 O at 1.95–2.45 Å
O ×2 at 0.5812 0.0242 0.1821; neighbours 1 Tl at 2.09 Å, 1 Co at 2.21 Å, 4 Ba at 2.77–3.07 Å
O ×2 at 0.6964 0.4675 0.3869; neighbours 1 Al at 1.74 Å, 2 Co at 1.95–2.30 Å, 2 Ba at 2.68–2.75 Å
O ×2 at 0.1693 0.9143 0.4092; neighbours 1 Al at 1.81 Å, 3 Co at 1.98–2.45 Å, 2 Ba at 2.79–3.22 Å
O ×1 at 0.0000 0.6534 0.0000; neighbours 2 Tl at 2.28 Å, 2 Ba at 2.58 Å
Volume 187.2 Å³ per formula unit, formation energy -2548 kJ/mol

Ba2AlCr2F11
Space group P3_2 (No. 145), 48 atoms in the conventional cell
Cell: a = 7.339 Å, c = 14.180 Å
Ba ×3 at 0.5329 0.1883 0.6666; neighbours 12 F at 2.67–3.19 Å
Ba ×3 at 0.1732 0.4899 0.8000; neighbours 12 F at 2.66–3.45 Å
Al ×3 at 0.1701 0.0117 0.8710; neighbours 6 F at 1.77–1.83 Å
Cr ×3 at 0.6386 0.9961 0.8910; neighbours 5 F at 1.96–2.36 Å
Cr ×3 at 0.7858 0.7643 0.7263; neighbours 5 F at 1.95–2.26 Å
F ×3 at 0.6747 0.0898 0.0261; neighbours 2 Cr at 2.00 Å, 2 Ba at 2.80–2.87 Å
F ×3 at 0.4983 0.6972 0.9261; neighbours 1 Cr at 1.96 Å, 2 Ba at 2.69–2.75 Å
F ×3 at 0.0968 0.4135 0.4833; neighbours 1 Al at 1.80 Å, 1 Cr at 2.36 Å, 2 Ba at 2.68–2.85 Å
F ×3 at 0.5282 0.2377 0.1835; neighbours 1 Cr at 1.97 Å, 3 Ba at 2.71–2.99 Å
F ×3 at 0.8960 0.6203 0.1787; neighbours 1 Al at 1.81 Å, 3 Ba at 2.75–2.97 Å
F ×3 at 0.2768 0.3463 0.0893; neighbours 2 Cr at 1.95–1.99 Å, 2 Ba at 2.77–3.45 Å
F ×3 at 0.2907 0.0227 0.9801; neighbours 1 Al at 1.77 Å, 2 Ba at 2.66–3.02 Å
F ×3 at 0.0331 0.4936 0.0209; neighbours 1 Cr at 1.96 Å, 3 Ba at 2.70–3.30 Å
F ×3 at 0.0190 0.1308 0.9104; neighbours 1 Al at 1.81 Å, 1 Cr at 2.26 Å, 1 Ba at 2.77 Å
F ×3 at 0.9884 0.0616 0.4189; neighbours 1 Al at 1.83 Å, 1 Cr at 2.01 Å, 2 Ba at 3.19–3.28 Å
F ×3 at 0.9469 0.7553 0.8857; neighbours 1 Al at 1.78 Å, 2 Ba at 2.67–3.36 Å
Volume 220.4 Å³ per formula unit, formation energy -5547 kJ/mol